Relaxed crystal structure (computed, ±0.7 kcal/mol per atom)

MgFeP2O7
Space group P2_1/c (No. 14), 44 atoms in the conventional cell
Cell: a = 6.978 Å, b = 8.391 Å, c = 8.969 Å, β = 113.44 °
Mg ×4 at 0.6991 0.9407 0.8212; neighbours 5 O at 1.95–2.07 Å
Fe ×4 at 0.2353 0.0696 0.6078; neighbours 6 O at 2.08–2.18 Å
P ×4 at 0.0599 0.7338 0.2427; neighbours 4 O at 1.49–1.60 Å
P ×4 at 0.5301 0.2230 0.9664; neighbours 4 O at 1.52–1.58 Å
O ×4 at 0.7498 0.1709 0.0986; neighbours 2 P at 1.58–1.60 Å
O ×4 at 0.1156 0.6083 0.6946; neighbours 1 P at 1.49 Å, 1 Mg at 1.95 Å
O ×4 at 0.5461 0.3849 0.8961; neighbours 1 P at 1.52 Å, 1 Mg at 2.07 Å, 1 Fe at 2.18 Å
O ×4 at 0.9730 0.1041 0.3841; neighbours 1 P at 1.52 Å, 2 Fe at 2.08–2.13 Å
O ×4 at 0.4858 0.0900 0.8422; neighbours 1 P at 1.52 Å, 1 Mg at 2.01 Å, 1 Fe at 2.14 Å
O ×4 at 0.3760 0.2727 0.5475; neighbours 1 P at 1.52 Å, 1 Mg at 2.04 Å, 1 Fe at 2.14 Å
O ×4 at 0.8791 0.7624 0.7964; neighbours 1 P at 1.52 Å, 1 Mg at 2.02 Å, 1 Fe at 2.13 Å
Volume 120.4 Å³ per formula unit, formation energy -654 kcal/mol

---

Relaxed crystal structures

### CaCuBiO5
Space group P2_1/c (No. 14), 32 atoms in the conventional cell
Cell: a = 5.512 Å, b = 10.793 Å, c = 7.707 Å, β = 102.10 °
Ca ×4 at 0.5305 0.0936 0.2197; neighbours 6 O at 2.27–2.51 Å
Cu ×4 at 0.1340 0.3582 0.9736; neighbours 4 O at 1.78–1.88 Å
Bi ×4 at 0.9976 0.8988 0.1577; neighbours 6 O at 2.07–2.17 Å
O ×4 at 0.7154 0.9085 0.3033; neighbours 1 Cu at 1.83 Å, 1 Bi at 2.10 Å, 1 Ca at 2.27 Å
O ×4 at 0.2146 0.9942 0.3679; neighbours 1 Cu at 1.88 Å, 1 Bi at 2.07 Å, 1 Ca at 2.51 Å
O ×4 at 0.1099 0.7860 0.7009; neighbours 1 Cu at 1.86 Å, 1 Bi at 2.09 Å, 1 Ca at 2.34 Å
O ×4 at 0.7608 0.4634 0.5002; neighbours 2 Bi at 2.10–2.17 Å, 2 Ca at 2.40–2.51 Å
O ×4 at 0.7772 0.7048 0.4556; neighbours 1 Cu at 1.78 Å, 1 Bi at 2.09 Å, 1 Ca at 2.28 Å
Volume 112.1 Å³ per formula unit, formation energy -242 kcal/mol

---

### V4GeS8
Space group F-43m (No. 216), 52 atoms in the conventional cell
Cell: a = 9.598 Å
V ×16 at 0.6468 0.6468 0.6468; neighbours 6 S at 2.27–2.55 Å, 3 V at 2.80 Å
Ge ×4 at 0.7500 0.2500 0.7500; neighbours 4 S at 2.25 Å
S ×16 at 0.3851 0.3851 0.3851; neighbours 1 Ge at 2.25 Å, 3 V at 2.55 Å
S ×16 at 0.3805 0.8805 0.3805; neighbours 3 V at 2.27 Å
Volume 221.1 Å³ per formula unit, formation energy -298 kcal/mol